Crystal structure (calculated, machine-learned potential, ±3 kJ/mol per atom)

### BaCu2SnS4
Space group P3_121 (No. 152), 24 atoms in the conventional cell
Cell: a = 6.339 Å, c = 15.731 Å
Ba ×3 at 0.4343 0.4343 0.5000; neighbours 8 S at 3.19–3.30 Å
Cu ×6 at 0.3480 0.4189 0.7443; neighbours 4 S at 2.31–2.41 Å
Sn ×3 at 0.7085 0.0000 0.3333; neighbours 4 S at 2.39 Å
S ×6 at 0.7635 0.6527 0.3327; neighbours 2 Cu at 2.31–2.40 Å, 1 Sn at 2.39 Å, 2 Ba at 3.19–3.21 Å
S ×6 at 0.9518 0.4553 0.5473; neighbours 2 Cu at 2.31–2.41 Å, 1 Sn at 2.39 Å, 2 Ba at 3.21–3.30 Å
Volume 182.5 Å³ per formula unit, formation energy -786 kJ/mol
Same arrangement of atoms: BaCu2GeS4

Crystal structures (±5 kJ/mol per atom)

Ba2Cu3VS6
Space group C2/c (No. 15), 48 atoms in the conventional cell
Cell: a = 15.000 Å, b = 8.866 Å, c = 10.692 Å, β = 134.00 °
Ba ×8 at 0.6786 0.5347 0.0543; neighbours 10 S at 3.14–4.01 Å
V ×4 at 0.0000 0.3605 0.2500; neighbours 4 S at 2.16–2.19 Å, 2 Cu at 2.65 Å
Cu ×8 at 0.0106 0.3380 0.5070; neighbours 4 S at 2.25–2.47 Å, 1 V at 2.65 Å
Cu ×4 at 0.5000 0.8335 0.7500; neighbours 4 S at 2.33 Å
S ×8 at 0.8808 0.5001 0.0151; neighbours 1 V at 2.19 Å, 3 Cu at 2.31–2.47 Å, 2 Ba at 3.35–3.58 Å
S ×8 at 0.1204 0.8181 0.2369; neighbours 2 Cu at 2.25–2.33 Å, 4 Ba at 3.14–3.48 Å
S ×8 at 0.6249 0.2741 0.7607; neighbours 1 V at 2.16 Å, 1 Cu at 2.29 Å, 4 Ba at 3.30–4.01 Å
Volume 255.7 Å³ per formula unit, formation energy -1445 kJ/mol

Ba2Cu3YS7
Space group Pmmm (No. 47), 13 atoms in the conventional cell
Cell: a = 4.408 Å, b = 4.662 Å, c = 13.662 Å
Ba ×2 at 0.5000 0.5000 0.8127; neighbours 10 S at 3.23–3.51 Å
Y ×1 at 0.5000 0.5000 0.5000; neighbours 8 S at 2.83–2.85 Å
Cu ×1 at 0.0000 0.0000 0.0000; neighbours 4 S at 2.20–2.33 Å
Cu ×2 at 0.0000 0.0000 0.6610; neighbours 5 S at 2.27–2.43 Å
S ×2 at 0.5000 0.0000 0.6205; neighbours 2 Cu at 2.27 Å, 2 Y at 2.85 Å, 2 Ba at 3.51 Å
S ×2 at 0.0000 0.0000 0.8392; neighbours 2 Cu at 2.20–2.43 Å, 4 Ba at 3.23 Å
S ×1 at 0.0000 0.5000 0.0000; neighbours 2 Cu at 2.33 Å, 4 Ba at 3.38 Å
S ×2 at 0.0000 0.5000 0.6298; neighbours 2 Cu at 2.37 Å, 2 Y at 2.83 Å, 2 Ba at 3.33 Å
Volume 280.8 Å³ per formula unit, formation energy -1571 kJ/mol

BaCu2Sb2
Space group P4/nmm (No. 129), 10 atoms in the conventional cell, origin choice 2
Cell: a = 4.630 Å, c = 10.736 Å
Ba ×2 at 0.7500 0.7500 0.7604; neighbours 9 Cu at 3.46–4.20 Å, 9 Sb at 3.49–3.93 Å, 4 Ba at 4.63 Å
Cu ×2 at 0.7500 0.2500 0.0000; neighbours 4 Sb at 2.68 Å, 4 Cu at 3.27 Å, 4 Ba at 3.46 Å
Cu ×2 at 0.7500 0.7500 0.3694; neighbours 5 Sb at 2.61–2.71 Å, 5 Ba at 3.56–4.20 Å
Sb ×2 at 0.7500 0.2500 0.5000; neighbours 4 Cu at 2.71 Å, 4 Sb at 3.27 Å, 4 Ba at 3.63 Å
Sb ×2 at 0.7500 0.7500 0.1262; neighbours 5 Cu at 2.61–2.68 Å, 5 Ba at 3.49–3.93 Å
Volume 115.1 Å³ per formula unit, formation energy -298 kJ/mol

BaCu3ScSe4
Space group P-43m (No. 215), 9 atoms in the conventional cell
Cell: a = 6.252 Å
Ba ×1 at 0.5000 0.5000 0.5000; neighbours 4 Se at 2.97 Å
Sc ×1 at 0.0000 0.0000 0.0000; neighbours 4 Se at 2.45 Å
Cu ×3 at 0.0000 0.5000 0.0000; neighbours 4 Se at 2.63 Å
Se ×4 at 0.2260 0.2260 0.2260; neighbours 1 Sc at 2.45 Å, 3 Cu at 2.63 Å, 1 Ba at 2.97 Å
Volume 244.3 Å³ per formula unit, formation energy -872 kJ/mol

BaCu6Te6Se
Space group P2 (No. 3), 14 atoms in the conventional cell
Cell: a = 6.913 Å, b = 6.941 Å, c = 6.987 Å, β = 91.05 °
Ba ×1 at 0.0000 0.4950 0.0000; neighbours 6 Cu at 3.56–3.70 Å, 12 Te at 3.72–3.79 Å
Cu ×2 at 0.2929 0.1985 0.7074; neighbours 1 Se at 2.41 Å, 3 Te at 2.57–2.62 Å, 1 Ba at 3.56 Å
Cu ×2 at 0.3144 0.8019 0.3071; neighbours 1 Se at 2.38 Å, 3 Te at 2.59–2.64 Å, 1 Ba at 3.70 Å
Cu ×2 at 0.7128 0.8027 0.3034; neighbours 1 Se at 2.52 Å, 3 Te at 2.59–2.66 Å, 1 Ba at 3.63 Å
Te ×1 at 0.5000 0.2975 0.0000; neighbours 2 Cu at 2.57 Å, 1 Te at 2.77 Å, 2 Ba at 3.72 Å
Te ×1 at 0.5000 0.6960 0.0000; neighbours 4 Cu at 2.62–2.66 Å, 1 Te at 2.77 Å, 2 Ba at 3.73 Å
Te ×2 at 0.2009 0.4957 0.4994; neighbours 3 Cu at 2.60–2.64 Å, 1 Te at 2.78 Å, 2 Ba at 3.73–3.79 Å
Te ×2 at 0.0126 0.9985 0.1989; neighbours 3 Cu at 2.59–2.62 Å, 1 Te at 2.78 Å, 2 Ba at 3.72–3.76 Å
Se ×1 at 0.5000 0.0182 0.5000; neighbours 6 Cu at 2.38–2.52 Å
Volume 335.2 Å³ per formula unit, formation energy -599 kJ/mol

TlBaCu3Se4
Space group P-43m (No. 215), 9 atoms in the conventional cell
Cell: a = 6.338 Å
Ba ×1 at 0.0000 0.0000 0.0000; neighbours 4 Se at 2.96 Å
Tl ×1 at 0.5000 0.5000 0.5000; neighbours 4 Se at 2.53 Å
Cu ×3 at 0.5000 0.0000 0.5000; neighbours 4 Se at 2.68 Å
Se ×4 at 0.7303 0.7303 0.7303; neighbours 1 Tl at 2.53 Å, 3 Cu at 2.68 Å, 1 Ba at 2.96 Å
Volume 254.6 Å³ per formula unit, formation energy -361 kJ/mol

Ba2Cu2USe5
Space group C2/m (No. 12), 20 atoms in the conventional cell
Cell: a = 14.031 Å, b = 4.222 Å, c = 9.652 Å, β = 116.10 °
Ba ×4 at 0.6745 0.5000 0.6989; neighbours 8 Se at 3.16–3.61 Å
U ×2 at 0.5000 0.5000 0.0000; neighbours 6 Se at 2.80–2.89 Å
Cu ×4 at 0.5533 0.0000 0.2918; neighbours 4 Se at 2.43–2.47 Å
Se ×4 at 0.6498 0.5000 0.3103; neighbours 2 Cu at 2.47 Å, 1 U at 2.80 Å, 3 Ba at 3.28–3.61 Å
Se ×4 at 0.3826 0.0000 0.0596; neighbours 1 Cu at 2.46 Å, 2 U at 2.89 Å, 3 Ba at 3.42–3.49 Å
Se ×2 at 0.5000 0.0000 0.5000; neighbours 2 Cu at 2.43 Å, 4 Ba at 3.16 Å
Volume 256.7 Å³ per formula unit, formation energy -1547 kJ/mol

Ba2Cu4USe6
Space group P2_1/c (No. 14), 26 atoms in the conventional cell
Cell: a = 7.218 Å, b = 9.822 Å, c = 8.919 Å, β = 107.92 °
Ba ×4 at 0.4836 0.2671 0.8744; neighbours 8 Se at 3.19–3.47 Å
U ×2 at 0.0000 0.0000 0.0000; neighbours 6 Se at 2.83–2.89 Å
Cu ×4 at 0.9958 0.0010 0.6398; neighbours 4 Se at 2.41–2.60 Å
Cu ×4 at 0.9320 0.2533 0.7335; neighbours 4 Se at 2.45–2.58 Å
Se ×4 at 0.8864 0.7172 0.9700; neighbours 4 Cu at 2.57–2.60 Å, 1 U at 2.89 Å, 2 Ba at 3.37–3.43 Å
Se ×4 at 0.7126 0.4485 0.6479; neighbours 2 Cu at 2.41–2.45 Å, 1 U at 2.83 Å, 3 Ba at 3.27–3.47 Å
Se ×4 at 0.7082 0.0613 0.7093; neighbours 2 Cu at 2.42–2.45 Å, 1 U at 2.86 Å, 3 Ba at 3.19–3.38 Å
Volume 300.8 Å³ per formula unit, formation energy -1638 kJ/mol